## Relaxed crystal structure (calculated, ±3 kJ/mol per atom)

### Na4Al3Si3SO16
Space group Cc (No. 9), 108 atoms in the conventional cell
Cell: a = 12.823 Å, b = 12.744 Å, c = 9.008 Å, β = 90.31 °
Na ×4; neighbours 7 O at 2.31–3.01 Å
Na ×4; neighbours 6 O at 2.33–2.96 Å
Na ×4; neighbours 8 O at 2.31–3.05 Å
Na ×4; neighbours 8 O at 2.37–3.02 Å
Al ×4; neighbours 4 O at 1.73 Å
Al ×4; neighbours 4 O at 1.73 Å
Al ×4; neighbours 4 O at 1.73 Å
Si ×4; neighbours 4 O at 1.61 Å
Si ×4; neighbours 4 O at 1.61 Å
Si ×4; neighbours 4 O at 1.61 Å
S ×4; neighbours 4 O at 1.45–1.50 Å
O ×4; neighbours 1 S at 1.45 Å, 2 Na at 2.46–2.71 Å
O ×4; neighbours 1 S at 1.49 Å, 1 Na at 2.39 Å
O ×4; neighbours 1 S at 1.45 Å, 2 Na at 2.45–2.49 Å
O ×4; neighbours 1 S at 1.50 Å, 1 Na at 2.39 Å
O ×4; neighbours 1 Si at 1.62 Å, 1 Al at 1.73 Å, 2 Na at 2.33–3.02 Å
O ×4; neighbours 1 Si at 1.62 Å, 1 Al at 1.74 Å, 2 Na at 2.36–2.96 Å
O ×4; neighbours 1 Si at 1.62 Å, 1 Al at 1.74 Å, 2 Na at 2.34–2.82 Å
O ×4; neighbours 1 Si at 1.61 Å, 1 Al at 1.74 Å, 2 Na at 2.31–2.95 Å
O ×4; neighbours 1 Si at 1.62 Å, 1 Al at 1.74 Å, 2 Na at 2.34–2.97 Å
O ×4; neighbours 1 Si at 1.61 Å, 1 Al at 1.73 Å, 2 Na at 2.38–2.97 Å
O ×4; neighbours 1 Si at 1.61 Å, 1 Al at 1.73 Å, 2 Na at 2.37–3.05 Å
O ×4; neighbours 1 Si at 1.61 Å, 1 Al at 1.73 Å, 2 Na at 2.32–2.96 Å
O ×4; neighbours 1 Si at 1.62 Å, 1 Al at 1.74 Å, 2 Na at 2.33–2.92 Å
O ×4; neighbours 1 Si at 1.62 Å, 1 Al at 1.73 Å, 1 Na at 2.37 Å
O ×4; neighbours 1 Si at 1.62 Å, 1 Al at 1.73 Å, 2 Na at 2.31–2.82 Å
O ×4; neighbours 1 Si at 1.62 Å, 1 Al at 1.74 Å, 2 Na at 2.37–3.01 Å
Volume 368.0 Å³ per formula unit, formation energy -7252 kJ/mol

* * *

## Mg14AlSi polymorphs (±10 kJ/mol)

a) P-6m2, 341.9 Å³ per formula unit, energy above the lowest 0.0 kJ/mol
   Mg: 10 to 12 Mg at 3.07–3.17 Å, 0 to 2 Al at 3.12 Å, 0 to 2 Si at 3.06–3.12 Å
   Al: 12 Mg at 3.12 Å
   Si: 12 Mg at 3.06–3.12 Å

b) Pm, 344.9 Å³ per formula unit, energy above the lowest 1.7 kJ/mol
   Mg: 8 to 12 Mg at 2.98–3.31 Å, 0 to 1 Si at 2.92–3.08 Å, 0 to 2 Al at 2.94–3.25 Å
   Al: 1 Si at 2.69 Å, 10 Mg at 2.94–3.25 Å
   Si: 1 Al at 2.69 Å, 8 Mg at 2.92–3.08 Å

* * *

## LiAlSi2O7 polymorphs (±7 meV/atom)

1) P1, 148.4 Å³ per formula unit, relative energy 0 meV/atom; a = 4.967 Å, b = 7.601 Å, c = 8.608 Å, α = 114.1 °, β = 90.2 °, γ = 90.0 °
   Li: 3 to 4 O at 1.86–2.22 Å
   Al: 4 O at 1.70–1.76 Å
   Si: 4 O at 1.58–1.63 Å
   O: 0 to 2 Si at 1.58–1.63 Å, 0 to 1 Al at 1.70–1.76 Å, 0 to 1 Li at 1.86–2.22 Å, 0 to 1 O at 1.20 Å
2) P1, 148.1 Å³ per formula unit, relative energy 1 meV/atom; a = 4.960 Å, b = 7.584 Å, c = 8.624 Å, α = 65.9 °, β = 89.5 °, γ = 89.8 °
   Li: 3 to 4 O at 1.86–2.31 Å
   Al: 4 O at 1.70–1.76 Å
   Si: 4 O at 1.58–1.63 Å
   O: 0 to 2 Si at 1.58–1.63 Å, 0 to 1 Al at 1.70–1.76 Å, 0 to 1 Li at 1.86–2.31 Å, 0 to 1 O at 1.21 Å

* * *

## Relaxed crystal structures (±5 kJ/mol per atom)

SmAl2Si2
Space group P-3m1 (No. 164), 5 atoms in the conventional cell
Cell: a = 4.172 Å, c = 6.730 Å
Sm ×1; neighbours 6 Si at 2.99 Å, 6 Al at 3.42 Å, 6 Sm at 4.17 Å
Al ×2; neighbours 4 Si at 2.50–2.54 Å, 3 Sm at 3.42 Å
Si ×2; neighbours 4 Al at 2.50–2.54 Å, 3 Sm at 2.99 Å
Volume 101.4 Å³ per formula unit, formation energy -209 kJ/mol
Same arrangement of atoms: TbAl2Ge2, CeAl2Si2, YAl2Si2, TmAl2Ge2

Sm12Al7Si
Space group I4/mcm (No. 140), 80 atoms in the conventional cell
Cell: a = 11.722 Å, c = 15.526 Å
Sm ×32; neighbours 1 Si at 3.00 Å, 5 Al at 3.12–3.35 Å, 11 Sm at 3.45–4.88 Å
Sm ×8; neighbours 5 Al at 3.17–3.56 Å, 10 Sm at 3.69–3.79 Å
Sm ×8; neighbours 6 Al at 3.03–3.72 Å, 12 Sm at 3.03–4.88 Å
Al ×16; neighbours 1 Al at 2.74 Å, 9 Sm at 3.08–3.72 Å
Al ×4; neighbours 8 Sm at 3.23 Å
Al ×8; neighbours 9 Sm at 3.03–3.56 Å
Si ×4; neighbours 8 Sm at 3.00 Å
Volume 533.4 Å³ per formula unit, formation energy -789 kJ/mol

SrAlSi
Space group P-6m2 (No. 187), 3 atoms in the conventional cell
Cell: a = 4.235 Å, c = 4.711 Å
Sr ×1; neighbours 6 Al at 3.40 Å, 6 Si at 3.40 Å, 8 Sr at 4.23–4.71 Å
Al ×1; neighbours 3 Si at 2.45 Å, 6 Sr at 3.40 Å
Si ×1; neighbours 3 Al at 2.45 Å, 6 Sr at 3.40 Å
Volume 73.2 Å³ per formula unit, formation energy -128 kJ/mol
Same arrangement of atoms: BaPdAs, SrCuGe, SrBeGe